## Relaxed crystal structures (computed, machine-learned potential, ±0.05 eV/atom)

CuNS4
Space group P2_12_12_1 (No. 19), 24 atoms in the conventional cell
Cell: a = 5.122 Å, b = 8.077 Å, c = 12.265 Å
Cu ×4 at 0.4884 0.1411 0.5684; neighbours 4 S at 2.25–2.36 Å
S ×4 at 0.1389 0.3060 0.6047; neighbours 1 S at 2.03 Å, 2 Cu at 2.28–2.30 Å
S ×4 at 0.8757 0.1479 0.6724; neighbours 2 S at 2.03–2.13 Å, 1 Cu at 2.36 Å
S ×4 at 0.9527 0.9076 0.6090; neighbours 2 S at 1.97–2.13 Å
S ×4 at 0.3318 0.8827 0.5890; neighbours 1 S at 1.97 Å, 1 Cu at 2.25 Å
N ×4 at 0.3694 0.0500 0.8358
Volume 126.8 Å³ per formula unit, formation energy 0.854 eV/atom

---

Cu3ScN3
Space group Pm-3m (No. 221), 7 atoms in the conventional cell
Cell: a = 4.224 Å
Sc ×1 at 0.5000 0.5000 0.5000; neighbours 6 N at 2.11 Å
Cu ×3 at 0.0000 0.5000 0.0000; neighbours 4 N at 2.11 Å
N ×3 at 0.5000 0.0000 0.5000; neighbours 2 Sc at 2.11 Å, 4 Cu at 2.11 Å
Volume 75.3 Å³ per formula unit, formation energy -0.025 eV/atom
Same arrangement of atoms: HfU3S3, MgCu3N3, Ca3AsBr3